Crystal structures (calculated, from a machine-learned potential, ±1.5 kcal/mol per atom)

ThPt2Ge2
Space group I4/mmm (No. 139), 10 atoms in the conventional cell
Cell: a = 4.324 Å, c = 9.960 Å
Th ×2 at 0.5000 0.5000 0.5000; neighbours 10 Ge at 3.29–3.76 Å, 8 Pt at 3.30 Å, 4 Th at 4.32 Å
Ge ×4 at 0.5000 0.5000 0.1226; neighbours 1 Ge at 2.44 Å, 4 Pt at 2.51 Å, 5 Th at 3.29–3.76 Å
Pt ×4 at 0.0000 0.5000 0.2500; neighbours 4 Ge at 2.51 Å, 4 Pt at 3.06 Å, 4 Th at 3.30 Å
Volume 93.1 Å³ per formula unit, formation energy -101 kcal/mol
Same arrangement of atoms: ThCu2Si2, NdPd2As2, HoNi2Ge2, NpOs2Si2

ThPt4Ge12
Space group Im-3 (No. 204), 34 atoms in the conventional cell
Cell: a = 8.564 Å
Th ×2 at 0.5000 0.5000 0.5000; neighbours 12 Ge at 3.30 Å, 8 Pt at 3.71 Å
Ge ×24 at 0.5000 0.6513 0.8540; neighbours 2 Pt at 2.47 Å, 2 Ge at 2.50–2.59 Å, 1 Th at 3.30 Å
Pt ×8 at 0.7500 0.7500 0.7500; neighbours 6 Ge at 2.47 Å, 2 Th at 3.71 Å
Volume 314.1 Å³ per formula unit, formation energy -152 kcal/mol
Same arrangement of atoms: CePt4Ge12, CaFe4Sb12, EuRu4Sb12, YbFe4P12

Crystal structures (±6 kJ/mol per atom)

TiPtGe
Space group F-43m (No. 216), 12 atoms in the conventional cell
Cell: a = 5.971 Å
Ti ×4 at 0.5000 0.0000 0.0000
Ge ×4 at 0.7500 0.7500 0.2500
Pt ×4 at 0.2500 0.2500 0.7500
Volume 53.2 Å³ per formula unit, formation energy -83 kJ/mol
Same arrangement of atoms: VRhSb, SrCaSi, AuCdSn, LiInSn

TmPtGe
Space group Pnma (No. 62), 12 atoms in the conventional cell
Cell: a = 6.855 Å, b = 4.306 Å, c = 7.480 Å
Tm ×4 at 0.9974 0.7500 0.2046
Ge ×4 at 0.3090 0.7500 0.9111
Pt ×4 at 0.2054 0.7500 0.5839
Volume 55.2 Å³ per formula unit, formation energy -348 kJ/mol

UPt4Ge12
Space group Im-3 (No. 204), 34 atoms in the conventional cell
Cell: a = 8.554 Å
U ×2 at 0.5000 0.5000 0.5000
Ge ×24 at 0.8497 0.0000 0.3524
Pt ×8 at 0.2500 0.2500 0.7500
Volume 313.0 Å³ per formula unit, formation energy -512 kJ/mol
Same arrangement of atoms: PrRu4As12, NdRu4P12, LaFe4As12, SrRu4Sb12

YPt2Ge2
Space group P4/nmm (No. 129), 10 atoms in the conventional cell, origin choice 2
Cell: a = 4.194 Å, c = 10.184 Å
Y ×2 at 0.2500 0.2500 0.7518
Ge ×2 at 0.2500 0.2500 0.1355
Ge ×2 at 0.2500 0.7500 0.5000
Pt ×2 at 0.2500 0.2500 0.3711
Pt ×2 at 0.2500 0.7500 0.0000
Volume 89.6 Å³ per formula unit, formation energy -439 kJ/mol
Same arrangement of atoms: PuIr2Si2, CaPt2Ge2, YIr2Si2, DyPt2Ge2